# Relaxed crystal structures (computed, from a machine-learned potential, ±3 kJ/mol per atom)

Li3V2O4F2
Space group C2 (No. 5), 66 atoms in the conventional cell
Cell: a = 5.058 Å, b = 8.684 Å, c = 14.889 Å, β = 96.91 °
Li ×2; neighbours 6 F at 1.98–2.11 Å
Li ×2; neighbours 6 O at 2.09–2.18 Å
Li ×2; neighbours 6 O at 2.08–2.17 Å
Li ×2; neighbours 6 F at 1.91–2.08 Å
Li ×4; neighbours 3 F at 1.82–1.86 Å, 1 O at 1.94 Å
Li ×4; neighbours 3 F at 1.82–1.86 Å, 1 O at 1.94 Å
Li ×2; neighbours 6 F at 1.98–2.12 Å
V ×4; neighbours 6 O at 1.93–2.05 Å
V ×4; neighbours 6 O at 1.83–2.04 Å
V ×4; neighbours 6 O at 1.94–2.04 Å
O ×4; neighbours 3 V at 1.90–2.05 Å, 2 Li at 2.11–2.13 Å
O ×4; neighbours 3 V at 1.93–2.00 Å, 1 Li at 1.94 Å
O ×4; neighbours 3 V at 1.93–2.01 Å, 1 Li at 1.94 Å
O ×4; neighbours 3 V at 1.93–2.04 Å, 2 Li at 2.08–2.18 Å
O ×4; neighbours 3 V at 1.94–2.03 Å, 2 Li at 2.09–2.17 Å
O ×4; neighbours 3 V at 1.83–1.96 Å
F ×4; neighbours 5 Li at 1.86–1.99 Å
F ×4; neighbours 5 Li at 1.82–2.11 Å
F ×4; neighbours 5 Li at 1.82–2.12 Å
Volume 108.2 Å³ per formula unit, formation energy -2877 kJ/mol

---

Li2V3O3F5
Space group Cm (No. 8), 26 atoms in the conventional cell
Cell: a = 9.937 Å, b = 5.914 Å, c = 5.767 Å, β = 122.63 °
Li ×2; neighbours 3 F at 1.89 Å, 1 O at 1.92 Å
Li ×2; neighbours 2 O at 1.88–1.92 Å, 2 F at 1.91 Å
V ×4; neighbours 3 O at 1.85–2.00 Å, 3 F at 2.03–2.06 Å, 1 V at 2.81 Å
V ×2; neighbours 2 O at 1.95 Å, 4 F at 1.99 Å
O ×2; neighbours 2 V at 1.85 Å, 1 Li at 1.88 Å
O ×2; neighbours 1 Li at 1.92 Å, 3 V at 1.95–1.99 Å
O ×2; neighbours 1 Li at 1.92 Å, 3 V at 1.95–2.00 Å
F ×4; neighbours 1 Li at 1.90 Å, 2 V at 1.99–2.05 Å
F ×2; neighbours 1 Li at 1.89 Å, 2 V at 2.06 Å
F ×4; neighbours 1 Li at 1.91 Å, 2 V at 1.99–2.03 Å
Volume 142.7 Å³ per formula unit, formation energy -3588 kJ/mol

---

LiV2OF5
Space group P1 (No. 1), 72 atoms in the conventional cell
Cell: a = 10.087 Å, b = 10.167 Å, c = 10.751 Å, α = 62.02 °, β = 62.37 °, γ = 60.55 °
Li: neighbours 3 to 5 F at 1.87–2.37 Å, 1 O at 1.92–2.29 Å
V: neighbours 1 O at 1.78–1.84 Å, 5 F at 1.90–2.07 Å
O: neighbours 2 V at 1.78–1.84 Å, 1 Li at 1.92–2.29 Å
F: neighbours 2 V at 1.90–2.07 Å, 0 to 2 Li at 1.87–2.37 Å
Volume 101.0 Å³ per formula unit, formation energy -2618 kJ/mol

---

Li7VO5F
Space group P1 (No. 1), 28 atoms in the conventional cell
Cell: a = 5.457 Å, b = 5.462 Å, c = 10.592 Å, α = 88.46 °, β = 88.05 °, γ = 60.66 °
Li ×1; neighbours 3 O at 1.88–2.05 Å, 1 F at 1.95 Å
Li ×1; neighbours 3 O at 1.86–2.07 Å, 1 F at 1.93 Å
Li ×1; neighbours 3 O at 1.87–1.91 Å, 1 F at 2.24 Å
Li ×1; neighbours 4 O at 1.93–1.98 Å
Li ×1; neighbours 3 O at 1.87–1.96 Å, 1 F at 2.05 Å
Li ×1; neighbours 3 O at 1.88–2.01 Å, 1 F at 2.06 Å
Li ×1; neighbours 3 O at 1.86–2.06 Å, 1 F at 1.98 Å
Li ×1; neighbours 3 O at 1.89–2.03 Å, 1 F at 2.02 Å
Li ×1; neighbours 3 O at 1.87–2.02 Å, 1 F at 2.00 Å
Li ×1; neighbours 4 O at 1.93–1.99 Å
Li ×1; neighbours 3 O at 1.88–1.93 Å, 1 F at 2.26 Å
Li ×1; neighbours 3 O at 1.85–2.10 Å, 1 F at 1.96 Å
Li ×1; neighbours 3 O at 1.86–2.02 Å, 1 F at 1.97 Å
Li ×1; neighbours 3 O at 1.86–1.95 Å, 1 F at 2.03 Å
V ×1; neighbours 4 O at 1.74–1.84 Å
V ×1; neighbours 4 O at 1.74–1.83 Å
O ×1; neighbours 1 V at 1.83 Å, 5 Li at 1.96–2.07 Å
O ×1; neighbours 1 V at 1.80 Å, 4 Li at 1.90–2.00 Å
O ×1; neighbours 1 V at 1.74 Å, 3 Li at 1.86–1.93 Å
O ×1; neighbours 6 Li at 1.86–1.98 Å
O ×1; neighbours 1 V at 1.74 Å, 3 Li at 1.88–1.93 Å
O ×1; neighbours 1 V at 1.79 Å, 4 Li at 1.91–2.02 Å
O ×1; neighbours 6 Li at 1.85–1.98 Å
O ×1; neighbours 1 V at 1.78 Å, 4 Li at 1.93–2.05 Å
O ×1; neighbours 1 V at 1.82 Å, 4 Li at 1.91–1.93 Å
O ×1; neighbours 1 V at 1.84 Å, 5 Li at 1.95–2.10 Å
F ×1; neighbours 6 Li at 1.96–2.24 Å
F ×1; neighbours 6 Li at 1.93–2.26 Å
Volume 137.5 Å³ per formula unit, formation energy -3198 kJ/mol

---

Li2V2OF6
Space group P-1 (No. 2), 22 atoms in the conventional cell
Cell: a = 6.541 Å, b = 6.782 Å, c = 6.955 Å, α = 112.74 °, β = 112.16 °, γ = 91.86 °
Li ×2; neighbours 5 F at 1.88–2.13 Å
Li ×2; neighbours 4 F at 1.86–1.98 Å
V ×2; neighbours 4 F at 1.93–2.06 Å, 2 O at 1.95–2.05 Å
V ×2; neighbours 1 O at 1.85 Å, 5 F at 1.90–2.15 Å
O ×2; neighbours 3 V at 1.85–2.05 Å
F ×2; neighbours 2 V at 1.93–1.97 Å
F ×2; neighbours 2 Li at 1.86–1.90 Å, 1 V at 1.93 Å
F ×2; neighbours 2 V at 1.93–2.15 Å, 1 Li at 1.98 Å
F ×2; neighbours 2 Li at 1.87–2.07 Å, 1 V at 1.93 Å
F ×2; neighbours 3 Li at 1.88–2.13 Å, 1 V at 1.90 Å
F ×2; neighbours 1 Li at 1.94 Å, 2 V at 2.02–2.06 Å
Volume 128.9 Å³ per formula unit, formation energy -3210 kJ/mol

---

LiV4OF11
Space group P-1 (No. 2), 34 atoms in the conventional cell
Cell: a = 5.045 Å, b = 5.388 Å, c = 16.726 Å, α = 88.50 °, β = 81.90 °, γ = 62.36 °
Li ×2; neighbours 1 O at 1.92 Å, 5 F at 1.96–2.25 Å
V ×2; neighbours 1 O at 1.78 Å, 5 F at 1.90–2.08 Å
V ×1; neighbours 2 O at 1.88 Å, 4 F at 1.98 Å
V ×1; neighbours 6 F at 1.92–1.95 Å
V ×2; neighbours 6 F at 1.91–1.99 Å
V ×2; neighbours 6 F at 1.90–1.99 Å
O ×2; neighbours 2 V at 1.78–1.88 Å, 1 Li at 1.92 Å
F ×2; neighbours 2 V at 1.98 Å, 1 Li at 2.02 Å
F ×2; neighbours 2 V at 1.92–1.94 Å
F ×2; neighbours 2 V at 1.91–1.95 Å
F ×2; neighbours 2 V at 1.99 Å, 1 Li at 2.01 Å
F ×2; neighbours 2 V at 1.95–2.01 Å, 1 Li at 2.25 Å
F ×2; neighbours 2 V at 1.90–1.98 Å
F ×2; neighbours 2 V at 1.94–2.05 Å, 1 Li at 1.96 Å
F ×2; neighbours 2 V at 1.93 Å
F ×2; neighbours 2 V at 1.92–1.95 Å
F ×2; neighbours 2 V at 1.90–2.08 Å, 1 Li at 2.16 Å
F ×2; neighbours 2 V at 1.92–1.94 Å
Volume 199.2 Å³ per formula unit, formation energy -5044 kJ/mol

---

Li3V3O3F5
Space group P1 (No. 1), 14 atoms in the conventional cell
Cell: a = 5.862 Å, b = 5.902 Å, c = 5.948 Å, α = 61.44 °, β = 61.48 °, γ = 61.13 °
Li ×1; neighbours 2 O at 1.89–1.94 Å, 2 F at 2.00 Å
Li ×1; neighbours 3 O at 1.98–2.16 Å, 3 F at 2.08–2.16 Å
Li ×1; neighbours 3 F at 1.93–1.99 Å, 1 O at 1.94 Å
V ×1; neighbours 3 O at 1.83–1.96 Å, 3 F at 2.11–2.16 Å
V ×1; neighbours 2 O at 1.89–1.91 Å, 4 F at 2.00–2.08 Å
V ×1; neighbours 1 O at 2.01 Å, 5 F at 2.07–2.11 Å
O ×1; neighbours 2 V at 1.89–1.96 Å, 2 Li at 1.94–2.16 Å
O ×1; neighbours 2 V at 1.91–1.95 Å, 2 Li at 1.94–1.99 Å
O ×1; neighbours 2 V at 1.83–2.01 Å, 2 Li at 1.89–1.98 Å
F ×1; neighbours 2 V at 2.00–2.08 Å, 2 Li at 2.01–2.13 Å
F ×1; neighbours 1 Li at 1.99 Å, 3 V at 2.08–2.11 Å
F ×1; neighbours 2 Li at 1.97–2.08 Å, 2 V at 2.02–2.07 Å
F ×1; neighbours 1 Li at 2.00 Å, 3 V at 2.08–2.12 Å
F ×1; neighbours 2 Li at 1.93–2.16 Å, 2 V at 2.08–2.16 Å
Volume 149.9 Å³ per formula unit, formation energy -3672 kJ/mol

---

Li3VO3F
Space group P1 (No. 1), 32 atoms in the conventional cell
Cell: a = 7.039 Å, b = 7.056 Å, c = 7.057 Å, α = 109.70 °, β = 109.14 °, γ = 109.38 °
Li ×1; neighbours 2 F at 2.00–2.03 Å, 4 O at 2.04–2.15 Å
Li ×1; neighbours 3 F at 1.97 Å, 3 O at 2.05–2.32 Å
Li ×1; neighbours 5 O at 1.99–2.21 Å, 1 F at 2.04 Å
Li ×1; neighbours 4 O at 2.02–2.30 Å, 2 F at 2.06 Å
Li ×1; neighbours 4 O at 1.91–2.24 Å, 2 F at 2.03–2.06 Å
Li ×1; neighbours 4 O at 1.98–2.14 Å, 2 F at 2.00–2.10 Å
Li ×1; neighbours 4 O at 2.02–2.21 Å, 2 F at 2.06–2.13 Å
Li ×1; neighbours 6 O at 1.97–2.20 Å
Li ×1; neighbours 6 O at 1.95–2.26 Å
Li ×1; neighbours 5 O at 1.97–2.12 Å, 1 F at 2.17 Å
Li ×1; neighbours 3 O at 2.00–2.20 Å, 3 F at 2.01–2.06 Å
Li ×1; neighbours 2 F at 2.01–2.07 Å, 4 O at 2.02–2.19 Å
V ×1; neighbours 5 O at 1.72–2.11 Å, 1 F at 2.08 Å
V ×1; neighbours 5 O at 1.73–2.07 Å, 1 F at 2.08 Å
V ×1; neighbours 5 O at 1.74–2.05 Å, 1 F at 2.12 Å
V ×1; neighbours 5 O at 1.73–2.13 Å, 1 F at 2.07 Å
O ×1; neighbours 1 V at 1.72 Å, 5 Li at 2.04–2.20 Å
O ×1; neighbours 1 V at 1.84 Å, 5 Li at 1.91–2.11 Å
O ×1; neighbours 3 V at 1.99–2.07 Å, 3 Li at 2.19–2.32 Å
O ×1; neighbours 3 V at 1.97 Å, 3 Li at 2.08–2.13 Å
O ×1; neighbours 3 V at 2.02–2.11 Å, 3 Li at 2.14–2.24 Å
O ×1; neighbours 1 V at 1.73 Å, 5 Li at 2.03–2.20 Å
O ×1; neighbours 1 V at 1.80 Å, 5 Li at 1.97–2.08 Å
O ×1; neighbours 1 V at 1.74 Å, 5 Li at 2.02–2.26 Å
O ×1; neighbours 1 V at 1.82 Å, 5 Li at 1.95–2.07 Å
O ×1; neighbours 1 V at 1.73 Å, 5 Li at 2.06–2.21 Å
O ×1; neighbours 1 V at 1.82 Å, 5 Li at 1.97–2.02 Å
O ×1; neighbours 3 V at 1.89–2.13 Å, 3 Li at 2.01–2.30 Å
F ×1; neighbours 5 Li at 1.98–2.13 Å, 1 V at 2.08 Å
F ×1; neighbours 5 Li at 1.97–2.17 Å, 1 V at 2.12 Å
F ×1; neighbours 5 Li at 1.98–2.07 Å, 1 V at 2.08 Å
F ×1; neighbours 5 Li at 2.00–2.06 Å, 1 V at 2.07 Å
Volume 67.6 Å³ per formula unit, formation energy -2008 kJ/mol


# Relaxed crystal structures (±0.7 kcal/mol per atom)

### Li2VO3F
Space group P1 (No. 1), 28 atoms in the conventional cell
Cell: a = 6.981 Å, b = 7.009 Å, c = 7.011 Å, α = 108.50 °, β = 109.52 °, γ = 109.72 °
Li ×1 at 0.4914 0.2624 0.5077
Li ×1 at 0.7387 0.4910 0.0025
Li ×1 at 0.0073 0.4656 0.6965
Li ×1 at 0.4962 0.7409 0.9991
Li ×1 at 0.0033 0.7036 0.4709
Li ×1 at 0.5094 0.5115 0.2669
Li ×1 at 0.7333 0.0098 0.4643
Li ×1 at 0.4883 0.9947 0.7385
V ×1 at 0.2743 0.0195 0.9929
V ×1 at 0.0071 0.2752 0.9937
V ×1 at 0.7325 0.7548 0.7265
V ×1 at 0.0073 0.9667 0.2601
O ×1 at 0.2306 0.9993 0.4788
O ×1 at 0.4755 0.2365 0.0033
O ×1 at 0.7747 0.2456 0.7744
O ×1 at 0.7623 0.5414 0.5527
O ×1 at 0.2224 0.2196 0.2216
O ×1 at 0.2296 0.4747 0.0081
O ×1 at 0.0025 0.7770 0.0171
O ×1 at 0.2484 0.7845 0.7906
O ×1 at 0.0037 0.0081 0.7814
O ×1 at 0.7678 0.7648 0.2500
O ×1 at 0.5337 0.7668 0.5274
O ×1 at 0.7636 0.9810 0.9867
F ×1 at 0.4853 0.0124 0.2491
F ×1 at 0.9809 0.2177 0.4665
F ×1 at 0.9749 0.4680 0.2250
F ×1 at 0.5276 0.5213 0.7697
Volume 66.6 Å³ per formula unit, formation energy -412 kcal/mol

### LiV2OF5
Space group Pc (No. 7), 18 atoms in the conventional cell
Cell: a = 4.616 Å, b = 4.615 Å, c = 10.138 Å, β = 116.34 °
Li ×2 at 0.0110 0.7481 0.0026
V ×2 at 0.6483 0.7738 0.6659
V ×2 at 0.3302 0.2421 0.8223
O ×2 at 0.3861 0.9510 0.1808
F ×2 at 0.6957 0.0560 0.9992
F ×2 at 0.9603 0.5406 0.1702
F ×2 at 0.0304 0.0464 0.3335
F ×2 at 0.6331 0.4468 0.3303
F ×2 at 0.3050 0.5610 0.4954
Volume 96.8 Å³ per formula unit, formation energy -633 kcal/mol

### LiV2O3F3
Space group P1 (No. 1), 72 atoms in the conventional cell
Cell: a = 9.932 Å, b = 10.053 Å, c = 10.482 Å, α = 92.84 °, β = 116.53 °, γ = 118.26 °
Li: neighbours 2 to 3 F at 1.86–2.28 Å, 1 to 3 O at 1.90–2.41 Å
V: neighbours 3 O at 1.63–2.14 Å, 3 F at 1.88–2.48 Å
O: neighbours 2 V at 1.63–2.14 Å, 0 to 2 Li at 1.90–2.41 Å
F: neighbours 2 V at 1.88–2.48 Å, 0 to 2 Li at 1.86–2.28 Å
Volume 97.3 Å³ per formula unit, formation energy -564 kcal/mol